Crystal structures (computed, ±0.03 eV per atom)

### Fe2O3
Space group P1 (No. 1), 80 atoms in the conventional cell
Cell: a = 9.427 Å, b = 9.929 Å, c = 10.488 Å, α = 90.90 °, β = 97.16 °, γ = 94.58 °
Fe: neighbours 4 to 6 O at 1.79–2.55 Å
O: neighbours 2 to 4 Fe at 1.79–2.55 Å
Volume 60.7 Å³ per formula unit, formation energy -7.52 eV per formula unit

---

### Mo3WTe2Se2S4
Space group P3m1 (No. 156), 12 atoms in the conventional cell
Cell: a = 3.262 Å, c = 35.638 Å
Te ×1 at 0.3333 0.6667 0.4152; neighbours 3 Mo at 2.68 Å, 6 Te at 3.26 Å
Te ×1 at 0.3333 0.6667 0.5220; neighbours 3 Mo at 2.68 Å, 6 Te at 3.26 Å
Mo ×1 at 0.0000 0.0000 0.1014; neighbours 6 S at 2.42 Å
Mo ×1 at 0.0000 0.0000 0.4687; neighbours 6 Te at 2.68 Å, 6 Mo at 3.26 Å
Mo ×1 at 0.3333 0.6667 0.2768; neighbours 6 Se at 2.52 Å
W ×1 at 0.3333 0.6667 0.6561; neighbours 6 S at 2.43 Å
Se ×1 at 0.0000 0.0000 0.3236; neighbours 3 Mo at 2.52 Å
Se ×1 at 0.0000 0.0000 0.2299; neighbours 3 Mo at 2.52 Å
S ×1 at 0.0000 0.0000 0.6991; neighbours 3 W at 2.43 Å
S ×1 at 0.3333 0.6667 0.0585; neighbours 3 Mo at 2.42 Å
S ×1 at 0.3333 0.6667 0.1443; neighbours 3 Mo at 2.43 Å
S ×1 at 0.0000 0.0000 0.6131; neighbours 3 W at 2.43 Å
Volume 328.5 Å³ per formula unit, formation energy -7.98 eV per formula unit